Crystal structures (calculated, machine-learned potential, ±0.7 kcal/mol per atom)

TaBr5
Space group Pnma (No. 62), 48 atoms in the conventional cell
Cell: a = 12.821 Å, b = 18.551 Å, c = 6.083 Å
Ta ×8; neighbours 6 Br at 2.41–2.70 Å
Br ×8; neighbours 1 Ta at 2.46 Å
Br ×8; neighbours 1 Ta at 2.41 Å
Br ×8; neighbours 1 Ta at 2.41 Å
Br ×4; neighbours 2 Ta at 2.70 Å
Br ×8; neighbours 1 Ta at 2.46 Å
Br ×4; neighbours 2 Ta at 2.70 Å
Volume 180.8 Å³ per formula unit, formation energy −139 kcal/mol

TaBr5
Space group C2/m (No. 12), 72 atoms in the conventional cell
Cell: a = 19.218 Å, b = 18.572 Å, c = 6.086 Å, β = 90.60 °
Ta ×4; neighbours 6 Br at 2.41–2.70 Å
Ta ×8; neighbours 6 Br at 2.41–2.70 Å
Br ×4; neighbours 2 Ta at 2.70 Å
Br ×8; neighbours 1 Ta at 2.41 Å
Br ×8; neighbours 1 Ta at 2.46 Å
Br ×8; neighbours 1 Ta at 2.41 Å
Br ×4; neighbours 2 Ta at 2.70 Å
Br ×8; neighbours 1 Ta at 2.46 Å
Br ×8; neighbours 1 Ta at 2.46 Å
Br ×8; neighbours 1 Ta at 2.41 Å
Br ×4; neighbours 2 Ta at 2.70 Å
Volume 181.0 Å³ per formula unit, formation energy −139 kcal/mol

TaTeBr9
Space group P2_1/m (No. 11), 22 atoms in the conventional cell
Cell: a = 6.504 Å, b = 11.234 Å, c = 9.863 Å, β = 103.46 °
Ta ×2; neighbours 6 Br at 2.43–2.61 Å
Te ×2; neighbours 6 Br at 2.49–3.03 Å
Br ×4; neighbours 1 Ta at 2.61 Å, 1 Te at 3.02 Å
Br ×2; neighbours 1 Ta at 2.43 Å
Br ×2; neighbours 1 Te at 2.49 Å
Br ×2; neighbours 1 Ta at 2.61 Å, 1 Te at 3.03 Å
Br ×4; neighbours 1 Ta at 2.43 Å
Br ×4; neighbours 1 Te at 2.49 Å
Volume 350.4 Å³ per formula unit, formation energy −178 kcal/mol

TaTe2Br6
Space group P-1 (No. 2), 18 atoms in the conventional cell
Cell: a = 6.686 Å, b = 6.984 Å, c = 12.414 Å, α = 85.69 °, β = 82.28 °, γ = 86.01 °
Ta ×2; neighbours 6 Br at 2.42–2.64 Å
Te ×2; neighbours 2 Te at 2.68 Å
Te ×2; neighbours 2 Te at 2.68 Å
Br ×2; neighbours 1 Ta at 2.42 Å
Br ×2; neighbours 1 Ta at 2.61 Å
Br ×2; neighbours 1 Ta at 2.51 Å
Br ×2; neighbours 1 Ta at 2.64 Å
Br ×2; neighbours 1 Ta at 2.46 Å
Br ×2; neighbours 1 Ta at 2.44 Å
Volume 285.9 Å³ per formula unit, formation energy −147 kcal/mol

Tb5Br8
Space group C2/m (No. 12), 26 atoms in the conventional cell
Cell: a = 19.642 Å, b = 3.862 Å, c = 13.616 Å, β = 131.08 °
Tb ×4; neighbours 5 Br at 2.89–3.11 Å
Tb ×4; neighbours 4 Br at 2.87–2.97 Å
Tb ×2; neighbours 6 Br at 2.82–2.84 Å
Br ×4; neighbours 3 Tb at 2.82–2.97 Å
Br ×4; neighbours 3 Tb at 2.88–2.89 Å
Br ×4; neighbours 3 Tb at 2.84–3.11 Å
Br ×4; neighbours 3 Tb at 2.87–2.90 Å
Volume 389.3 Å³ per formula unit, formation energy −514 kcal/mol

TbBr
Space group R-3m (No. 166), 12 atoms in the conventional cell
Cell: a = 3.792 Å, c = 29.278 Å
Tb ×6; neighbours 3 Br at 2.90 Å
Br ×6; neighbours 3 Tb at 2.90 Å
Volume 60.8 Å³ per formula unit, formation energy −64 kcal/mol

TbBr3
Space group P6_3/mmc (No. 194), 8 atoms in the conventional cell
Cell: a = 9.639 Å, c = 3.759 Å
Tb ×2; neighbours 6 Br at 2.82 Å
Br ×6; neighbours 2 Tb at 2.82 Å
Volume 151.2 Å³ per formula unit, formation energy −187 kcal/mol

TcBr4
Space group Pbca (No. 61), 40 atoms in the conventional cell
Cell: a = 6.305 Å, b = 12.092 Å, c = 14.659 Å
Tc ×8; neighbours 6 Br at 2.39–2.62 Å
Br ×8; neighbours 2 Tc at 2.52–2.62 Å
Br ×8; neighbours 1 Tc at 2.39 Å
Br ×8; neighbours 1 Tc at 2.39 Å
Br ×8; neighbours 2 Tc at 2.52–2.62 Å
Volume 139.7 Å³ per formula unit, formation energy −50 kcal/mol

---

Crystal structures (±3 kJ/mol per atom)

TcBr3
Space group Pmmn (No. 59), 16 atoms in the conventional cell, origin choice 2
Cell: a = 5.865 Å, b = 11.139 Å, c = 6.439 Å
Tc ×4 at 0.0267 0.7500 0.2573; neighbours 6 Br at 2.50–2.55 Å, 1 Tc at 2.62 Å
Br ×4 at 0.2500 0.9163 0.0926; neighbours 2 Tc at 2.50 Å
Br ×4 at 0.7500 0.5975 0.4102; neighbours 2 Tc at 2.55 Å
Br ×2 at 0.2500 0.2500 0.0479; neighbours 2 Tc at 2.55 Å
Br ×2 at 0.7500 0.2500 0.4115; neighbours 2 Tc at 2.50 Å
Volume 105.2 Å³ per formula unit, formation energy -167 kJ/mol

---

TeBr6
Space group C2/c (No. 15), 28 atoms in the conventional cell
Cell: a = 9.874 Å, b = 9.817 Å, c = 10.145 Å, β = 92.39 °
Te ×4 at 0.2500 0.2500 0.5000; neighbours 6 Br at 2.51–2.54 Å
Br ×8 at 0.3131 0.2720 0.7417; neighbours 1 Te at 2.51 Å
Br ×8 at 0.3140 0.0017 0.5072; neighbours 1 Te at 2.52 Å
Br ×8 at 0.5090 0.3105 0.0548; neighbours 1 Te at 2.54 Å
Volume 245.6 Å³ per formula unit, formation energy -55 kJ/mol